Mixtures of solids and their lowest-energy products at 0 K (computed)

3 NiSe + 2 Pr -> 3 Ni + Pr2Se3
Formation energies (kcal/mol): NiSe -18.7; Pr 0.0; Ni 0.0; Pr2Se3 -255.2.
ΔE = 3×(0.0) + 1×(-255.2) − 3×(-18.7) − 2×(0.0) ≈ -199 ± 7 kcal/mol

RhI3 + YI3: no products of lower energy found

WTe2 + 4 Rb -> W + 2 Rb2Te
Formation energies (kcal/mol): WTe2 -10.77; Rb 0.00; W 0.00; Rb2Te -81.15.
ΔE = 1×(0.00) + 2×(-81.15) − 1×(-10.77) − 4×(0.00) ≈ -152 ± 6 kcal/mol

Ga2S3 + Pm2S3: no products of lower energy found

---

TcBr4 + PrBr3: no products of lower energy found
Sb2O5 + SnO2: no products of lower energy found
3 ZnS + 4 Mn = 3 MnS + MnZn3   −76 ± 30 kJ/mol
ThI4 + Sn: no products of lower energy found
ReSe2 + Al2Se3: no products of lower energy found
OsTe2 + CdTe: no products of lower energy found

---

Rb2Te + 2 Cs = 2 Rb + Cs2Te   -4 ± 4 kcal/mol
NiTe + Sm2Te3: no products of lower energy found
BeSe + BaSe: no products of lower energy found

---

BeI2 + BiI3: no products of lower energy found
AuCl3 + AsCl5: no products of lower energy found
2 PbSe2 + 4 NiSe = Ni3Se4 + NiSe2 + 2 PbSe   -71 ± 40 kJ/mol
4 CrBr3 + 3 Th = 4 Cr + 3 ThBr4   -1287 ± 40 kJ/mol
AsF5 + 5 Na = As + 5 NaF   -1606 ± 20 kJ/mol
IrBr3 + Cr = Ir + CrBr3   -245 ± 10 kJ/mol

---

4 RhF3 + 3 Ti -> 4 Rh + 3 TiF4   -593 ± 9 kcal/mol
Ta3N5 + ErN: no products of lower energy found
3 WO2 + 4 Ho -> 3 W + 2 Ho2O3   -477 ± 6 kcal/mol

---

Y2O3 + Zn: no products of lower energy found
CeBr3 + FeBr3: no products of lower energy found
Pm2Se3 + Sc2Se3: no products of lower energy found